# Crystal structure (calculated, ±1.2 kcal/mol per atom)

### Nb5B2Si
Space group I4/mcm (No. 140), 32 atoms in the conventional cell
Cell: a = 6.223 Å, c = 11.580 Å
Nb ×4 at 0.0000 0.0000 0.5000; neighbours 4 B at 2.50 Å, 8 Nb at 2.81 Å, 2 Si at 2.89 Å
Nb ×16 at 0.6689 0.1689 0.1381; neighbours 3 B at 2.41–2.49 Å, 2 Si at 2.65 Å, 11 Nb at 2.81–3.34 Å
Si ×4 at 0.5000 0.5000 0.2500; neighbours 10 Nb at 2.65–2.89 Å
B ×8 at 0.6148 0.1148 0.5000; neighbours 8 Nb at 2.41–2.50 Å
Volume 112.1 Å³ per formula unit, formation energy -132 kcal/mol


# Crystal structures (±0.05 eV/atom)

### VH10SO10
Space group P1 (No. 1), 44 atoms in the conventional cell
Cell: a = 6.399 Å, b = 6.696 Å, c = 11.686 Å, α = 100.90 °, β = 90.59 °, γ = 94.18 °
V ×1 at 0.4784 0.9757 0.7098
V ×1 at 0.9480 0.5228 0.2998
H ×1 at 0.1227 0.9335 0.5770
H ×1 at 0.9358 0.2215 0.5790
H ×1 at 0.5931 0.5616 0.4222
H ×1 at 0.4478 0.2683 0.4364
H ×1 at 0.4084 0.6722 0.4821
H ×1 at 0.4294 0.0427 0.4489
H ×1 at 0.9157 0.8213 0.5229
H ×1 at 0.8824 0.4350 0.5557
H ×1 at 0.8713 0.9519 0.7002
H ×1 at 0.6975 0.3156 0.6746
H ×1 at 0.3361 0.5672 0.3056
H ×1 at 0.2860 0.1333 0.2874
H ×1 at 0.0516 0.2099 0.0138
H ×1 at 0.9484 0.1837 0.9826
H ×1 at 0.5373 0.3301 0.0281
H ×1 at 0.4659 0.2704 0.9811
H ×1 at 0.3578 0.6517 0.9064
H ×1 at 0.3324 0.4318 0.7237
H ×1 at 0.8784 0.8463 0.1123
H ×1 at 0.9065 0.1248 0.2508
S ×1 at 0.5412 0.8748 0.1176
S ×1 at 0.0185 0.6296 0.8993
O ×1 at 0.2866 0.9865 0.7969
O ×1 at 0.7519 0.5033 0.2114
O ×1 at 0.3846 0.9059 0.5735
O ×1 at 0.8605 0.5651 0.4358
O ×1 at 0.6419 0.7681 0.7333
O ×1 at 0.3981 0.3519 0.6565
O ×1 at 0.1212 0.7524 0.2898
O ×1 at 0.0149 0.2284 0.2912
O ×1 at 0.7734 0.9589 0.7682
O ×1 at 0.5634 0.2723 0.7163
O ×1 at 0.2330 0.5752 0.2394
O ×1 at 0.1975 0.1693 0.2248
O ×1 at 0.4393 0.5552 0.4226
O ×1 at 0.4596 0.1312 0.3933
O ×1 at 0.9702 0.9447 0.5761
O ×1 at 0.8932 0.3542 0.6166
O ×1 at 0.5455 0.8016 0.9904
O ×1 at 0.0365 0.7052 0.0265
O ×1 at 0.7814 0.9343 0.1615
O ×1 at 0.2465 0.5609 0.8588
Volume 245.1 Å³ per formula unit, formation energy -0.926 eV/atom

---

### BeGaH5
Space group P2_1/c (No. 14), 56 atoms in the conventional cell
Cell: a = 8.450 Å, b = 5.462 Å, c = 15.944 Å, β = 116.51 °
Be ×4 at 0.2350 0.6476 0.5396
Be ×4 at 0.5403 0.0773 0.4570
Ga ×4 at 0.5706 0.6118 0.6879
Ga ×4 at 0.0159 0.9444 0.1266
H ×4 at 0.0129 0.2532 0.3108
H ×4 at 0.4593 0.3124 0.2270
H ×4 at 0.1052 0.1983 0.1530
H ×4 at 0.1811 0.4695 0.4658
H ×4 at 0.1047 0.7797 0.0689
H ×4 at 0.5220 0.8234 0.4782
H ×4 at 0.5860 0.8773 0.6385
H ×4 at 0.2768 0.8765 0.5123
H ×4 at 0.2917 0.5656 0.3161
H ×4 at 0.3754 0.5055 0.6082
Volume 82.3 Å³ per formula unit, formation energy 0.061 eV/atom